Crystal structures (computed, ±5 kJ/mol per atom)

### SnH21C7NS4O6F2
Space group P-1 (No. 2), 84 atoms in the conventional cell
Cell: a = 7.484 Å, b = 9.675 Å, c = 13.478 Å, α = 97.02 °, β = 102.83 °, γ = 108.99 °
Sn ×2; neighbours 3 C at 2.12 Å, 2 O at 2.25–2.28 Å
H ×2; neighbours 1 C at 1.09 Å
H ×2; neighbours 1 C at 1.09 Å
H ×2; neighbours 1 C at 1.09 Å
H ×2; neighbours 1 C at 1.09 Å
H ×2; neighbours 1 C at 1.09 Å
H ×2; neighbours 1 C at 1.09 Å
H ×2; neighbours 1 C at 1.09 Å
H ×2; neighbours 1 C at 1.09 Å
H ×2; neighbours 1 C at 1.09 Å
H ×2; neighbours 1 C at 1.09 Å
H ×2; neighbours 1 C at 1.09 Å
H ×2; neighbours 1 C at 1.09 Å
H ×2; neighbours 1 C at 1.09 Å
H ×2; neighbours 1 C at 1.09 Å
H ×2; neighbours 1 C at 1.09 Å
H ×2; neighbours 1 C at 1.09 Å
H ×2; neighbours 1 C at 1.09 Å
H ×2; neighbours 1 C at 1.09 Å
H ×2; neighbours 1 C at 1.09 Å
H ×2; neighbours 1 C at 1.09 Å
H ×2; neighbours 1 C at 1.09 Å
C ×2; neighbours 3 H at 1.09 Å, 1 Sn at 2.12 Å
C ×2; neighbours 3 H at 1.09 Å, 1 S at 1.77 Å
C ×2; neighbours 3 H at 1.09 Å, 1 S at 1.78 Å
C ×2; neighbours 3 H at 1.09 Å, 1 Sn at 2.12 Å
C ×2; neighbours 3 H at 1.09 Å, 1 S at 1.78 Å
C ×2; neighbours 3 H at 1.09 Å, 1 Sn at 2.12 Å
C ×2; neighbours 3 H at 1.09 Å, 1 S at 1.78 Å
S ×2; neighbours 1 O at 1.53 Å, 2 C at 1.77 Å
S ×2; neighbours 2 O at 1.42 Å, 1 F at 1.57 Å, 1 N at 1.58 Å
S ×2; neighbours 2 O at 1.42 Å, 1 N at 1.57 Å, 1 F at 1.59 Å
S ×2; neighbours 1 O at 1.53 Å, 2 C at 1.78 Å
N ×2; neighbours 2 S at 1.57 Å
O ×2; neighbours 1 S at 1.53 Å, 1 Sn at 2.25 Å
O ×2; neighbours 1 S at 1.42 Å
O ×2; neighbours 1 S at 1.42 Å
O ×2; neighbours 1 S at 1.42 Å
O ×2; neighbours 1 S at 1.42 Å
O ×2; neighbours 1 S at 1.53 Å, 1 Sn at 2.28 Å
F ×2; neighbours 1 S at 1.57 Å
F ×2; neighbours 1 S at 1.59 Å
Volume 439.8 Å³ per formula unit, formation energy -1959 kJ/mol

---

### PmPrTl2
Space group Fm-3m (No. 225), 16 atoms in the conventional cell
Cell: a = 7.669 Å
Pm ×4; neighbours 8 Tl at 3.32 Å, 6 Pr at 3.83 Å
Pr ×4; neighbours 8 Tl at 3.32 Å, 6 Pm at 3.83 Å
Tl ×8; neighbours 4 Pr at 3.32 Å, 4 Pm at 3.32 Å
Volume 112.8 Å³ per formula unit, formation energy -220 kJ/mol

---

### K2CuBiCl6
Space group Fm-3m (No. 225), 40 atoms in the conventional cell
Cell: a = 10.289 Å
K ×8; neighbours 12 Cl at 3.64 Å
Cu ×4; neighbours 6 Cl at 2.47 Å
Bi ×4; neighbours 6 Cl at 2.68 Å
Cl ×24; neighbours 1 Cu at 2.47 Å, 1 Bi at 2.68 Å, 4 K at 3.64 Å
Volume 272.3 Å³ per formula unit, formation energy -1378 kJ/mol

---

### Li2LaN5O15
Space group Pnnm (No. 58), 92 atoms in the conventional cell
Cell: a = 8.998 Å, b = 10.489 Å, c = 11.603 Å
Li ×8; neighbours 6 O at 2.05–2.33 Å
La ×2; neighbours 12 O at 2.61–2.67 Å
La ×2; neighbours 12 O at 2.58–2.76 Å
N ×4; neighbours 3 O at 1.21–1.27 Å
N ×4; neighbours 3 O at 1.23–1.29 Å
N ×8; neighbours 3 O at 1.22–1.27 Å
N ×4; neighbours 3 O at 1.24–1.26 Å
O ×8; neighbours 1 N at 1.27 Å, 1 Li at 2.16 Å, 1 La at 2.58 Å
O ×4; neighbours 1 N at 1.29 Å, 2 La at 2.61–2.66 Å
O ×8; neighbours 1 N at 1.26 Å, 1 Li at 2.12 Å, 1 La at 2.76 Å
O ×4; neighbours 1 N at 1.23 Å, 1 La at 2.66 Å
O ×4; neighbours 1 N at 1.24 Å, 2 Li at 2.19 Å
O ×4; neighbours 1 N at 1.21 Å
O ×4; neighbours 1 N at 1.23 Å, 1 La at 2.64 Å
O ×8; neighbours 1 N at 1.26 Å, 1 Li at 2.30 Å, 1 La at 2.67 Å
O ×8; neighbours 1 N at 1.27 Å, 1 Li at 2.05 Å, 1 La at 2.62 Å
O ×8; neighbours 1 N at 1.22 Å, 1 Li at 2.33 Å
Volume 273.8 Å³ per formula unit, formation energy -2296 kJ/mol